# Relaxed crystal structures (computed, ±0.05 eV/atom)

### Lu6MnSb2
Space group P-62m (No. 189), 9 atoms in the conventional cell
Cell: a = 7.903 Å, c = 4.150 Å
Lu ×3 at 0.2380 0.0000 0.5000; neighbours 2 Mn at 2.80 Å, 2 Sb at 3.08 Å, 10 Lu at 3.26–4.15 Å
Lu ×3 at 0.6060 0.0000 0.0000; neighbours 1 Mn at 3.11 Å, 4 Sb at 3.20 Å, 12 Lu at 3.42–4.21 Å
Mn ×1 at 0.0000 0.0000 0.0000; neighbours 9 Lu at 2.80–3.11 Å
Sb ×2 at 0.3333 0.6667 0.5000; neighbours 9 Lu at 3.08–3.20 Å
Volume 224.4 Å³ per formula unit, formation energy -0.621 eV/atom
Same arrangement of atoms: Lu6MnBi2, Ho6FeBi2, Dy6MnBi2, Y6FeBi2

### Co5P6O22
Space group P2_1/c (No. 14), 66 atoms in the conventional cell
Cell: a = 12.453 Å, b = 6.494 Å, c = 10.313 Å, β = 105.28 °
O ×4 at 0.3491 0.5493 0.1726; neighbours 1 P at 1.51 Å, 1 Co at 1.90 Å
O ×4 at 0.4961 0.2098 0.1398; neighbours 1 P at 1.58 Å, 2 Co at 1.99 Å
O ×4 at 0.4987 0.2855 0.3618; neighbours 1 P at 1.57 Å, 2 Co at 1.99–2.02 Å
O ×4 at 0.3412 0.9266 0.2254; neighbours 1 P at 1.52 Å, 2 Co at 2.18–2.21 Å
O ×4 at 0.3374 0.5345 0.4431; neighbours 1 P at 1.50 Å, 1 Co at 1.97 Å
O ×4 at 0.2300 0.2037 0.0535; neighbours 1 P at 1.53 Å, 2 Co at 1.99–2.27 Å
O ×4 at 0.7443 0.7809 0.6801; neighbours 1 P at 1.53 Å, 2 Co at 2.01–2.04 Å
O ×4 at 0.8738 0.1962 0.9436; neighbours 1 P at 1.52 Å, 1 Co at 1.89 Å
O ×4 at 0.8696 0.1232 0.6565; neighbours 1 P at 1.51 Å, 1 Co at 1.88 Å
O ×4 at 0.8701 0.5070 0.6487; neighbours 2 P at 1.57–1.60 Å
O ×4 at 0.9588 0.6818 0.3553; neighbours 1 P at 1.50 Å, 1 Co at 1.90 Å
P ×4 at 0.7570 0.6165 0.5791; neighbours 4 O at 1.50–1.57 Å
P ×4 at 0.9170 0.3020 0.5960; neighbours 4 O at 1.50–1.60 Å
P ×4 at 0.5853 0.2421 0.2787; neighbours 4 O at 1.51–1.58 Å
Co ×4 at 0.3618 0.2616 0.2058; neighbours 6 O at 1.90–2.21 Å
Co ×4 at 0.1657 0.0009 0.1953; neighbours 6 O at 1.88–2.27 Å
Co ×2 at 0.5000 0.0000 0.0000; neighbours 6 O at 1.97–1.99 Å
Volume 402.2 Å³ per formula unit, formation energy -1.990 eV/atom